## Relaxed crystal structures (computed, from a machine-learned potential, ±0.03 eV per atom)

### K2NiP4O12
Space group Cc (No. 9), 76 atoms in the conventional cell
Cell: a = 11.060 Å, b = 12.464 Å, c = 7.515 Å, β = 103.48 °
K ×4 at 0.6965 0.1344 0.3248; neighbours 8 O at 2.58–3.09 Å
K ×4 at 0.4937 0.6266 0.9779; neighbours 11 O at 2.74–3.51 Å
Ni ×4 at 0.3645 0.8462 0.6559; neighbours 6 O at 2.02–2.17 Å
P ×4 at 0.6831 0.1903 0.8264; neighbours 4 O at 1.47–1.60 Å
P ×4 at 0.4753 0.0766 0.5853; neighbours 4 O at 1.48–1.60 Å
P ×4 at 0.5258 0.3406 0.9749; neighbours 4 O at 1.47–1.60 Å
P ×4 at 0.2561 0.0741 0.7429; neighbours 4 O at 1.48–1.59 Å
O ×4 at 0.7513 0.1632 0.0129; neighbours 1 P at 1.47 Å, 2 K at 2.58–2.79 Å
O ×4 at 0.4330 0.5818 0.3772; neighbours 1 P at 1.47 Å, 3 K at 2.63–3.27 Å
O ×4 at 0.4834 0.8514 0.9300; neighbours 1 P at 1.49 Å, 1 Ni at 2.17 Å, 2 K at 2.66–2.82 Å
O ×4 at 0.7549 0.2217 0.6895; neighbours 1 P at 1.49 Å, 1 Ni at 2.02 Å, 3 K at 2.88–3.51 Å
O ×4 at 0.2667 0.9558 0.7642; neighbours 1 P at 1.48 Å, 1 Ni at 2.03 Å, 1 K at 3.43 Å
O ×4 at 0.5776 0.2792 0.8203; neighbours 2 P at 1.60 Å, 1 K at 2.78 Å
O ×4 at 0.4948 0.7362 0.6091; neighbours 1 P at 1.49 Å, 1 Ni at 2.08 Å, 2 K at 2.92–3.09 Å
O ×4 at 0.1438 0.0909 0.5717; neighbours 2 P at 1.58 Å, 1 K at 3.17 Å
O ×4 at 0.4637 0.9588 0.5596; neighbours 1 P at 1.48 Å, 1 Ni at 2.02 Å, 1 K at 3.09 Å
O ×4 at 0.2375 0.1423 0.8972; neighbours 1 P at 1.49 Å, 1 Ni at 2.12 Å, 2 K at 2.85–2.90 Å
O ×4 at 0.5992 0.0893 0.7433; neighbours 2 P at 1.60 Å, 1 K at 3.00 Å
O ×4 at 0.3704 0.1237 0.6759; neighbours 2 P at 1.59 Å
Volume 251.9 Å³ per formula unit, formation energy -46.06 eV per formula unit

---

### K4NiP6O25
Space group P1 (No. 1), 36 atoms in the conventional cell
Cell: a = 7.098 Å, b = 7.462 Å, c = 11.989 Å, α = 74.76 °, β = 82.05 °, γ = 76.43 °
K ×1 at 0.0699 0.0197 0.5030; neighbours 9 O at 2.64–3.40 Å
K ×1 at 0.5547 0.5315 0.4727; neighbours 9 O at 2.70–3.43 Å
K ×1 at 0.3718 0.7374 0.7815; neighbours 7 O at 2.53–3.23 Å
K ×1 at 0.8984 0.4860 0.2069; neighbours 10 O at 2.54–3.54 Å
Ni ×1 at 0.1972 0.0829 0.1702; neighbours 4 O at 1.67–1.92 Å
P ×1 at 0.0413 0.5118 0.5098; neighbours 4 O at 1.47–1.68 Å
P ×1 at 0.5725 0.0107 0.4745; neighbours 4 O at 1.47–1.64 Å
P ×1 at 0.2363 0.3102 0.7165; neighbours 4 O at 1.50–1.57 Å
P ×1 at 0.4621 0.2728 0.2586; neighbours 4 O at 1.46–1.60 Å
P ×1 at 0.8159 0.9789 0.2609; neighbours 4 O at 1.46–1.60 Å
P ×1 at 0.9132 0.6214 0.7252; neighbours 4 O at 1.46–1.66 Å
O ×1 at 0.1705 0.3203 0.5952; neighbours 2 P at 1.57–1.68 Å, 2 K at 3.01–3.43 Å
O ×1 at 0.4161 0.1422 0.3830; neighbours 2 P at 1.59–1.63 Å, 1 K at 2.89 Å
O ×1 at 0.7226 0.8968 0.3868; neighbours 2 P at 1.59–1.64 Å, 2 K at 3.10–3.40 Å
O ×1 at 0.8754 0.5757 0.6061; neighbours 2 P at 1.61 Å, 1 K at 3.08 Å
O ×1 at 0.0569 0.4146 0.7806; neighbours 2 P at 1.55–1.66 Å
O ×1 at 0.6390 0.1363 0.2036; neighbours 2 P at 1.60 Å, 1 K at 3.54 Å
O ×1 at 0.9519 0.4351 0.4336; neighbours 1 P at 1.47 Å, 3 K at 2.71–2.94 Å
O ×1 at 0.4693 0.8713 0.5538; neighbours 1 P at 1.47 Å, 3 K at 2.70–2.88 Å
O ×1 at 0.1664 0.6510 0.4667; neighbours 1 P at 1.47 Å, 2 K at 2.70–2.81 Å
O ×1 at 0.6746 0.1324 0.5117; neighbours 1 P at 1.47 Å, 2 K at 2.73–2.83 Å
O ×1 at 0.3018 0.1082 0.7823; neighbours 1 P at 1.50 Å, 1 K at 2.70 Å
O ×1 at 0.2885 0.2926 0.1922; neighbours 1 P at 1.52 Å, 1 Ni at 1.92 Å, 1 K at 2.81 Å
O ×1 at 0.8810 0.8344 0.1947; neighbours 1 P at 1.46 Å, 1 K at 2.54 Å
O ×1 at 0.7339 0.6328 0.8013; neighbours 1 P at 1.46 Å, 1 K at 2.53 Å
O ×1 at 0.4161 0.3905 0.7068; neighbours 1 P at 1.51 Å, 2 K at 2.85–2.89 Å
O ×1 at 0.5204 0.4458 0.2640; neighbours 1 P at 1.46 Å, 2 K at 2.74–2.79 Å
O ×1 at 0.9677 0.0857 0.2753; neighbours 1 P at 1.53 Å, 1 Ni at 1.92 Å, 2 K at 2.81 Å
O ×1 at 0.0347 0.7650 0.7000; neighbours 1 P at 1.47 Å, 2 K at 2.64–2.65 Å
O ×1 at 0.0994 0.1842 0.0442; neighbours 1 Ni at 1.67 Å, 1 K at 3.31 Å
O ×1 at 0.3583 0.8919 0.2299; neighbours 1 Ni at 1.67 Å
O ×1 at 0.8718 0.8377 0.9503; neighbours 2 O at 1.26–1.27 Å, 1 K at 3.47 Å
O ×1 at 0.5209 0.3304 0.9545; neighbours 1 O at 1.21 Å, 1 K at 3.23 Å
O ×1 at 0.7158 0.7982 0.0034; neighbours 1 O at 1.26 Å, 1 K at 3.09 Å
O ×1 at 0.6750 0.2387 0.9256; neighbours 1 O at 1.21 Å
O ×1 at 0.0261 0.7123 0.9743; neighbours 1 O at 1.27 Å, 2 K at 3.00–3.13 Å
Volume 593.6 Å³ per formula unit, formation energy -63.59 eV per formula unit

---

### KNiP3O9
Space group R3 (No. 146), 42 atoms in the conventional cell
Cell: a = 10.051 Å, c = 6.920 Å
K ×3 at 0.0000 0.0000 0.5051; neighbours 9 O at 2.73–3.07 Å
Ni ×3 at 0.0000 0.0000 0.9969; neighbours 6 O at 2.05 Å
P ×9 at 0.5716 0.0104 0.5313; neighbours 4 O at 1.48–1.61 Å
O ×9 at 0.0778 0.8901 0.8202; neighbours 1 P at 1.48 Å, 1 Ni at 2.05 Å, 1 K at 2.73 Å
O ×9 at 0.7209 0.0358 0.4135; neighbours 2 P at 1.59–1.61 Å, 1 K at 3.07 Å
O ×9 at 0.8845 0.8121 0.1725; neighbours 1 P at 1.48 Å, 1 Ni at 2.05 Å, 1 K at 2.83 Å
Volume 201.8 Å³ per formula unit, formation energy -33.29 eV per formula unit

---

### K6Sr2Ni5P10O35
Space group P-1 (No. 2), 116 atoms in the conventional cell
Cell: a = 7.412 Å, b = 11.035 Å, c = 19.454 Å, α = 89.90 °, β = 89.69 °, γ = 79.73 °
K ×2 at 0.1103 0.6444 0.9066; neighbours 8 O at 2.70–3.49 Å
K ×2 at 0.4065 0.3515 0.4105; neighbours 9 O at 2.71–3.36 Å
K ×2 at 0.5559 0.2889 0.5992; neighbours 9 O at 2.69–3.53 Å
K ×2 at 0.9634 0.7010 0.1038; neighbours 8 O at 2.70–3.40 Å
K ×2 at 0.4030 0.2742 0.1908; neighbours 9 O at 2.71–3.48 Å
K ×2 at 0.0876 0.7172 0.6928; neighbours 9 O at 2.73–3.49 Å
Sr ×2 at 0.0715 0.1318 0.7086; neighbours 7 O at 2.47–2.89 Å
Sr ×2 at 0.4219 0.8774 0.2094; neighbours 7 O at 2.42–2.72 Å
Ni ×2 at 0.1479 0.9128 0.5352; neighbours 6 O at 2.00–2.11 Å
Ni ×2 at 0.3495 0.0873 0.0358; neighbours 6 O at 2.00–2.12 Å
Ni ×1 at 0.5000 0.0000 0.5000; neighbours 6 O at 2.02–2.04 Å
Ni ×1 at 0.0000 0.0000 0.0000; neighbours 6 O at 2.03 Å
Ni ×2 at 0.0223 0.4326 0.6318; neighbours 6 O at 2.01–2.17 Å
Ni ×2 at 0.4611 0.5714 0.1292; neighbours 6 O at 2.01–2.21 Å
P ×2 at 0.7158 0.9893 0.1231; neighbours 4 O at 1.51–1.61 Å
P ×2 at 0.7843 0.0025 0.6231; neighbours 4 O at 1.51–1.61 Å
P ×2 at 0.3273 0.7934 0.0318; neighbours 4 O at 1.50–1.61 Å
P ×2 at 0.1702 0.2082 0.5345; neighbours 4 O at 1.50–1.60 Å
P ×2 at 0.6436 0.6249 0.9877; neighbours 4 O at 1.50–1.63 Å
P ×2 at 0.8593 0.3757 0.4855; neighbours 4 O at 1.50–1.63 Å
P ×2 at 0.0435 0.0802 0.1568; neighbours 4 O at 1.49–1.62 Å
P ×2 at 0.4492 0.9177 0.6570; neighbours 4 O at 1.49–1.63 Å
P ×2 at 0.3738 0.4583 0.7507; neighbours 4 O at 1.49–1.64 Å
P ×2 at 0.2395 0.5396 0.2709; neighbours 4 O at 1.51–1.64 Å
O ×2 at 0.6777 0.5882 0.0628; neighbours 1 P at 1.53 Å, 1 Ni at 2.09 Å, 2 K at 2.76–2.82 Å
O ×2 at 0.8202 0.4236 0.5583; neighbours 1 P at 1.52 Å, 1 Ni at 2.09 Å, 2 K at 2.77–2.80 Å
O ×2 at 0.0950 0.9690 0.2024; neighbours 1 P at 1.51 Å, 2 Sr at 2.46–2.49 Å
O ×2 at 0.3973 0.0312 0.7010; neighbours 1 P at 1.51 Å, 2 Sr at 2.47–2.52 Å
O ×2 at 0.1359 0.8228 0.0040; neighbours 1 P at 1.50 Å, 1 Ni at 2.03 Å, 2 K at 2.77–2.79 Å
O ×2 at 0.3638 0.1767 0.5083; neighbours 1 P at 1.50 Å, 1 Ni at 2.04 Å, 2 K at 2.71–2.76 Å
O ×2 at 0.6704 0.5177 0.9391; neighbours 1 P at 1.50 Å, 1 Ni at 2.01 Å, 2 K at 3.39 Å
O ×2 at 0.8355 0.4731 0.4306; neighbours 1 P at 1.50 Å, 1 Ni at 2.01 Å, 1 K at 3.17 Å
O ×2 at 0.1266 0.0528 0.0849; neighbours 1 P at 1.53 Å, 2 Ni at 2.00–2.04 Å, 1 K at 3.49 Å
O ×2 at 0.3727 0.9420 0.5843; neighbours 1 P at 1.53 Å, 2 Ni at 2.00–2.04 Å, 1 K at 3.36 Å
O ×2 at 0.4277 0.6862 0.9820; neighbours 2 P at 1.61–1.63 Å, 1 K at 2.88 Å
O ×2 at 0.0752 0.3136 0.4828; neighbours 2 P at 1.60–1.63 Å, 1 K at 2.92 Å
O ×2 at 0.7926 0.9436 0.0531; neighbours 1 P at 1.53 Å, 2 Ni at 2.03–2.09 Å, 1 K at 2.92 Å
O ×2 at 0.7091 0.0498 0.5532; neighbours 1 P at 1.53 Å, 2 Ni at 2.02–2.09 Å, 1 K at 2.83 Å
O ×2 at 0.4380 0.8966 0.0262; neighbours 1 P at 1.52 Å, 2 Ni at 2.01–2.10 Å
O ×2 at 0.0593 0.1048 0.5299; neighbours 1 P at 1.52 Å, 2 Ni at 2.03–2.11 Å
O ×2 at 0.7477 0.7253 0.9651; neighbours 1 P at 1.52 Å, 1 Ni at 2.07 Å, 3 K at 2.90–3.24 Å
O ×2 at 0.7544 0.2730 0.4688; neighbours 1 P at 1.52 Å, 1 Ni at 2.05 Å, 3 K at 2.81–3.36 Å
O ×2 at 0.2150 0.4630 0.7038; neighbours 1 P at 1.49 Å, 1 Ni at 2.08 Å, 2 K at 2.80–3.53 Å
O ×2 at 0.2523 0.5310 0.1937; neighbours 1 P at 1.51 Å, 1 Ni at 2.10 Å, 2 K at 2.86–3.12 Å
O ×2 at 0.4316 0.3365 0.7885; neighbours 1 P at 1.52 Å, 1 Ni at 2.13 Å, 1 Sr at 2.42 Å
O ×2 at 0.1277 0.6605 0.2966; neighbours 1 P at 1.52 Å, 1 Ni at 2.15 Å, 1 Sr at 2.50 Å, 1 K at 3.23 Å
O ×2 at 0.7516 0.8848 0.1744; neighbours 1 P at 1.51 Å, 2 Sr at 2.55–2.62 Å, 1 K at 2.70 Å
O ×2 at 0.7511 0.1068 0.6743; neighbours 1 P at 1.51 Å, 2 Sr at 2.53–2.59 Å, 1 K at 2.69 Å
O ×2 at 0.5155 0.0527 0.1244; neighbours 1 P at 1.52 Å, 1 Ni at 2.12 Å, 1 Sr at 2.72 Å, 1 K at 2.76 Å
O ×2 at 0.9830 0.9369 0.6232; neighbours 1 P at 1.52 Å, 1 Ni at 2.09 Å, 1 K at 2.76 Å, 1 Sr at 2.89 Å
O ×2 at 0.3592 0.5601 0.8043; neighbours 1 P at 1.52 Å, 1 Ni at 2.21 Å, 3 K at 2.75–3.25 Å
O ×2 at 0.1697 0.4362 0.3085; neighbours 1 P at 1.52 Å, 1 Ni at 2.17 Å, 3 K at 2.71–3.21 Å
O ×2 at 0.8235 0.0967 0.1459; neighbours 2 P at 1.61–1.62 Å, 2 K at 3.15–3.48 Å
O ×2 at 0.6709 0.8983 0.6468; neighbours 2 P at 1.61–1.63 Å, 2 K at 3.12–3.49 Å
O ×2 at 0.3299 0.7435 0.1048; neighbours 1 P at 1.52 Å, 1 Ni at 2.03 Å, 1 Sr at 2.68 Å, 1 K at 2.84 Å
O ×2 at 0.1614 0.2619 0.6067; neighbours 1 P at 1.52 Å, 1 Ni at 2.04 Å, 1 Sr at 2.60 Å, 1 K at 2.99 Å
O ×2 at 0.0749 0.1995 0.1860; neighbours 1 P at 1.49 Å, 3 K at 2.70–2.73 Å
O ×2 at 0.4147 0.8001 0.6879; neighbours 1 P at 1.49 Å, 3 K at 2.72–2.77 Å
O ×2 at 0.4500 0.5304 0.2989; neighbours 2 P at 1.64 Å, 2 K at 2.81–2.99 Å
Volume 782.8 Å³ per formula unit, formation energy -144.96 eV per formula unit